Relaxed crystal structures (computed, ±0.05 eV per atom)

HgIn2Te4
Space group I-4 (No. 82), 14 atoms in the conventional cell
Cell: a = 6.219 Å, c = 12.328 Å
In ×2 at 0.0000 0.5000 0.7500; neighbours 4 Te at 2.80 Å
In ×2 at 0.0000 0.0000 0.5000; neighbours 4 Te at 2.78 Å
Hg ×2 at 0.5000 0.5000 0.5000; neighbours 4 Te at 2.81 Å
Te ×8 at 0.7206 0.2246 0.8609; neighbours 2 In at 2.78 Å, 1 Hg at 2.81 Å
Volume 238.4 Å³ per formula unit, formation energy -2.64 eV per formula unit

---

Hg3In2Te6
Space group P1 (No. 1), 22 atoms in the conventional cell
Cell: a = 4.405 Å, b = 4.413 Å, c = 38.548 Å, α = 89.35 °, β = 87.24 °, γ = 60.32 °
In ×1 at 0.5070 0.3096 0.4344; neighbours 6 Te at 2.98–3.18 Å
In ×1 at 0.7994 0.6570 0.5250; neighbours 6 Te at 3.02–3.15 Å
In ×1 at 0.0932 0.9939 0.6158; neighbours 6 Te at 3.02–3.16 Å
In ×1 at 0.3775 0.3349 0.7064; neighbours 6 Te at 2.99–3.17 Å
Hg ×1 at 0.0263 0.5421 0.1153; neighbours 5 Te at 2.74–3.32 Å
Hg ×1 at 0.9648 0.5523 0.2538; neighbours 5 Te at 2.73–3.29 Å
Hg ×1 at 0.2339 0.8605 0.3436; neighbours 4 Te at 2.74–3.13 Å
Hg ×1 at 0.5786 0.6618 0.7971; neighbours 4 Te at 2.74–3.14 Å
Hg ×1 at 0.9027 0.9963 0.8864; neighbours 4 Te at 2.72–3.08 Å
Hg ×1 at 0.1124 0.4264 0.9778; neighbours 5 Te at 2.74–3.30 Å
Te ×1 at 0.8556 0.0749 0.0178; neighbours 3 Hg at 2.75–3.30 Å, 1 Te at 2.78 Å
Te ×1 at 0.2870 0.8777 0.0737; neighbours 3 Hg at 2.74–3.32 Å, 1 Te at 2.78 Å
Te ×1 at 0.6676 0.3155 0.1581; neighbours 2 Hg at 2.74–3.05 Å, 1 Te at 2.77 Å
Te ×1 at 0.4058 0.7963 0.2125; neighbours 3 Hg at 2.73–3.29 Å, 1 Te at 2.77 Å
Te ×1 at 0.4762 0.1940 0.2997; neighbours 4 Hg at 2.74–3.08 Å
Te ×1 at 0.8664 0.6620 0.3905; neighbours 2 Hg at 2.78–3.13 Å, 3 In at 2.98–3.15 Å
Te ×1 at 0.1609 0.0032 0.4805; neighbours 6 In at 3.01–3.18 Å
Te ×1 at 0.4568 0.3256 0.5705; neighbours 6 In at 3.06–3.14 Å
Te ×1 at 0.7653 0.6541 0.6605; neighbours 6 In at 3.01–3.17 Å
Te ×1 at 0.0532 0.9989 0.7503; neighbours 2 Hg at 2.78–3.14 Å, 3 In at 2.99–3.16 Å
Te ×1 at 0.1141 0.4498 0.8413; neighbours 4 Hg at 2.72–3.08 Å
Te ×1 at 0.5277 0.5454 0.9307; neighbours 4 Hg at 2.72–3.07 Å
Volume 325.1 Å³ per formula unit, formation energy -2.18 eV per formula unit

---

Hg2TlIn
Space group Cm (No. 8), 8 atoms in the conventional cell
Cell: a = 8.172 Å, b = 7.001 Å, c = 3.441 Å, β = 90.23 °
Tl ×2 at 0.1021 0.5000 0.7486; neighbours 8 Hg at 3.18–3.23 Å, 2 Tl at 3.44 Å, 2 In at 3.52 Å
In ×2 at 0.1468 0.0000 0.7519; neighbours 8 Hg at 3.18–3.22 Å, 2 In at 3.44 Å, 2 Tl at 3.52 Å
Hg ×4 at 0.3749 0.2756 0.2501; neighbours 1 Hg at 3.14 Å, 4 Tl at 3.18–3.23 Å, 4 In at 3.18–3.22 Å
Volume 98.4 Å³ per formula unit, formation energy -0.01 eV per formula unit